Crystal structures of CoCN4BrO3 (computed, machine-learned potential, ±1.5 kcal/mol)

1) P1, 151.9 Å³ per formula unit, energy above the lowest 3.0 kcal/mol
   Co: 3 to 4 N at 1.62–2.01 Å, 0 to 2 Br at 2.56–3.22 Å, 0 to 1 O at 1.97 Å
   C: 3 O at 1.19–1.36 Å
   Br: 1 N at 1.84–1.86 Å, 0 to 2 Co at 2.56–3.22 Å
   N: 0 to 1 Co at 1.62–2.01 Å, 0 to 1 Br at 1.84–1.86 Å, 0 to 2 O at 1.45–1.48 Å, 0 to 1 N at 1.10–1.12 Å
   O: 1 C at 1.19–1.36 Å, 0 to 1 Co at 1.97 Å, 0 to 1 N at 1.45–1.48 Å
2) P1, 158.8 Å³ per formula unit, energy above the lowest 0.0 kcal/mol
   Co: 2 to 3 N at 1.63–1.97 Å, 0 to 3 O at 2.01–2.42 Å, 1 Br at 2.38–3.20 Å
   C: 3 O at 1.22–1.33 Å
   Br: 1 N at 1.82–1.88 Å, 1 Co at 2.38–3.20 Å
   N: 0 to 1 Co at 1.63–1.97 Å, 0 to 1 Br at 1.82–1.88 Å, 0 to 2 O at 1.45–1.47 Å, 0 to 1 N at 1.10 Å
   O: 1 C at 1.22–1.33 Å, 0 to 3 Co at 2.01–2.42 Å, 0 to 1 N at 1.45–1.47 Å

---

Relaxed crystal structures (±0.05 eV per atom)

### HgH4C4N2Br4
Space group P-1 (No. 2), 60 atoms in the conventional cell
Cell: a = 7.926 Å, b = 10.117 Å, c = 14.111 Å, α = 90.03 °, β = 100.54 °, γ = 90.13 °
Hg ×2 at 0.7721 0.0850 0.2661
Hg ×2 at 0.7728 0.4163 0.7659
H ×2 at 0.8998 0.3188 0.4715
H ×2 at 0.8976 0.1818 0.9715
H ×2 at 0.4195 0.2499 0.5787
H ×2 at 0.4187 0.2497 0.0788
H ×2 at 0.7037 0.9434 0.7339
H ×2 at 0.7025 0.5589 0.2331
H ×2 at 0.8031 0.0192 0.5493
H ×2 at 0.8016 0.4810 0.0489
C ×2 at 0.5905 0.4159 0.6340
C ×2 at 0.5898 0.0845 0.1342
C ×2 at 0.5146 0.4638 0.5386
C ×2 at 0.5143 0.0362 0.0386
C ×2 at 0.7822 0.9000 0.6873
C ×2 at 0.7822 0.6013 0.1867
C ×2 at 0.9609 0.9456 0.6849
C ×2 at 0.9602 0.5541 0.1847
Br ×2 at 0.6248 0.9657 0.4029
Br ×2 at 0.6245 0.5349 0.9025
Br ×2 at 0.7517 0.3364 0.3298
Br ×2 at 0.7485 0.1653 0.8298
Br ×2 at 0.9930 0.2959 0.5703
Br ×2 at 0.9913 0.2039 0.0702
Br ×2 at 0.2760 0.2780 0.3477
Br ×2 at 0.2720 0.2204 0.8483
N ×2 at 0.4763 0.3436 0.5818
N ×2 at 0.4756 0.1562 0.0818
N ×2 at 0.8406 0.9826 0.6180
N ×2 at 0.8395 0.5177 0.1176
Volume 278.1 Å³ per formula unit, formation energy 5.00 eV per formula unit

### InH11SiC3NBr3
Space group P2_1/c (No. 14), 80 atoms in the conventional cell
Cell: a = 8.945 Å, b = 10.379 Å, c = 12.763 Å, β = 106.33 °
In ×4 at 0.0218 0.6481 0.3040
Si ×4 at 0.3577 0.7133 0.2171
H ×4 at 0.0911 0.7634 0.1393
H ×4 at 0.1620 0.8481 0.2491
H ×4 at 0.4586 0.8005 0.4040
H ×4 at 0.6004 0.7095 0.3657
H ×4 at 0.4515 0.6299 0.4064
H ×4 at 0.2583 0.5584 0.0674
H ×4 at 0.3022 0.4794 0.1952
H ×4 at 0.4538 0.5265 0.1397
H ×4 at 0.3397 0.8452 0.0538
H ×4 at 0.5356 0.8259 0.1322
H ×4 at 0.4130 0.9367 0.1735
C ×4 at 0.4768 0.7128 0.3618
C ×4 at 0.3405 0.5545 0.1488
C ×4 at 0.4170 0.8423 0.1369
Br ×4 at 0.9728 0.8073 0.4359
Br ×4 at 0.1661 0.4545 0.3925
Br ×4 at 0.7767 0.5792 0.1671
N ×4 at 0.1600 0.7567 0.2183
Volume 284.3 Å³ per formula unit, formation energy -8.88 eV per formula unit

---

Relaxed crystal structure (±3 kJ/mol per atom)

C6BrF4
Space group P2_1/c (No. 14), 88 atoms in the conventional cell
Cell: a = 11.929 Å, b = 8.028 Å, c = 12.684 Å, β = 101.79 °
C ×4 at 0.1701 0.2954 0.4847
C ×4 at 0.0682 0.3415 0.4171
C ×4 at 0.0214 0.0568 0.3720
C ×4 at 0.3184 0.5207 0.4933
C ×4 at 0.9938 0.2243 0.3610
C ×4 at 0.4050 0.8549 0.1630
C ×4 at 0.3962 0.8697 0.0526
C ×4 at 0.2483 0.0775 0.0442
C ×4 at 0.1235 0.0079 0.4382
C ×4 at 0.2582 0.0601 0.1545
C ×4 at 0.3359 0.9507 0.2145
C ×4 at 0.1974 0.1258 0.4940
Br ×4 at 0.3114 0.5017 0.3452
Br ×4 at 0.3356 0.4458 0.0796
F ×4 at 0.4794 0.7488 0.2191
F ×4 at 0.8962 0.2715 0.2977
F ×4 at 0.1474 0.8462 0.4475
F ×4 at 0.4648 0.7779 0.0060
F ×4 at 0.9605 0.0016 0.0957
F ×4 at 0.0503 0.4433 0.1792
F ×4 at 0.1931 0.1510 0.2061
F ×4 at 0.3445 0.9383 0.3201
Volume 148.6 Å³ per formula unit, formation energy −637 kJ/mol

---

Crystal structures of CNBr (±7 meV/atom)

a) Pmmn, 65.2 Å³ per formula unit, relative energy 0 meV/atom; a = 3.996 Å, b = 5.638 Å, c = 5.792 Å; origin choice 2
   C (0.250, 0.250, 0.046): 1 N at 1.16 Å, 1 Br at 1.79 Å
   Br (0.250, 0.250, 0.354): 1 C at 1.79 Å
   N (0.750, 0.750, 0.154): 1 C at 1.16 Å

b) P4/nmm, 67.5 Å³ per formula unit, relative energy 3 meV/atom; a = 4.821 Å, c = 5.808 Å; origin choice 2
   C (0.750, 0.750, 0.546): 1 N at 1.16 Å, 1 Br at 1.79 Å
   Br (0.750, 0.750, 0.854): 1 C at 1.79 Å
   N (0.750, 0.750, 0.347): 1 C at 1.16 Å

---

Relaxed crystal structure (±0.03 eV per atom)

### MnC4NBr3
Space group P1 (No. 1), 18 atoms in the conventional cell
Cell: a = 6.858 Å, b = 7.274 Å, c = 8.989 Å, α = 96.15 °, β = 111.03 °, γ = 90.20 °
Mn ×1 at 0.9571 0.9565 0.0469; neighbours 1 C at 2.19 Å, 4 Br at 2.56–2.74 Å
Mn ×1 at 0.0403 0.4445 0.9517; neighbours 1 C at 2.21 Å, 4 Br at 2.53–2.81 Å
C ×1 at 0.8372 0.0471 0.2363; neighbours 2 C at 1.40 Å, 1 Mn at 2.19 Å
C ×1 at 0.7691 0.4065 0.2957; neighbours 1 N at 1.16 Å, 1 C at 1.40 Å
C ×1 at 0.7580 0.0583 0.3599; neighbours 2 C at 1.34–1.40 Å, 1 Br at 1.80 Å
C ×1 at 0.1791 0.4954 0.7718; neighbours 2 C at 1.40 Å, 1 Mn at 2.21 Å
C ×1 at 0.2331 0.8410 0.7048; neighbours 1 N at 1.16 Å, 1 C at 1.40 Å
C ×1 at 0.2556 0.4781 0.6462; neighbours 2 C at 1.34–1.40 Å, 1 Br at 1.81 Å
C ×1 at 0.7800 0.2141 0.2984; neighbours 3 C at 1.34–1.40 Å
C ×1 at 0.2323 0.6486 0.7090; neighbours 3 C at 1.34–1.40 Å
Br ×1 at 0.6872 0.9497 0.5053; neighbours 1 C at 1.80 Å
Br ×1 at 0.7594 0.7128 0.8130; neighbours 2 Mn at 2.56–2.81 Å
Br ×1 at 0.2057 0.6976 0.1849; neighbours 2 Mn at 2.55–2.65 Å
Br ×1 at 0.3170 0.3416 0.4897; neighbours 1 C at 1.81 Å
Br ×1 at 0.2752 0.1813 0.1001; neighbours 2 Mn at 2.59–2.66 Å
Br ×1 at 0.7226 0.2308 0.8932; neighbours 2 Mn at 2.53–2.74 Å
N ×1 at 0.7699 0.5664 0.2997; neighbours 1 C at 1.16 Å
N ×1 at 0.2213 0.9982 0.6936; neighbours 1 C at 1.16 Å
Volume 207.9 Å³ per formula unit, formation energy 2.38 eV per formula unit

---

Mixtures of solids and their lowest-energy products at 0 K

CaBr2 + Fe: no products of lower energy found

TbBr3 + PbBr2: no products of lower energy found

RbBr + Ag: no products of lower energy found

HgCl2 + HCl: no products of lower energy found

BaI2 + AlI3: no products of lower energy found

TlBr + SmBr3: no products of lower energy found

TiSe2 + Hg: no products of lower energy found

MoF6 + MgF2: no products of lower energy found